## Relaxed crystal structures (computed, ±0.05 eV/atom)

### FeAg
Space group R-3m (No. 166), 6 atoms in the conventional cell
Cell: a = 2.717 Å, c = 13.777 Å
Fe ×3 at 0.6667 0.3333 0.8333; neighbours 6 Fe at 2.72 Å, 6 Ag at 2.78 Å
Ag ×3 at 0.0000 0.0000 0.0000; neighbours 6 Ag at 2.72 Å, 6 Fe at 2.78 Å
Volume 29.4 Å³ per formula unit, formation energy 0.368 eV/atom

### MgCo6O7F5
Space group P1 (No. 1), 19 atoms in the conventional cell
Cell: a = 4.966 Å, b = 4.993 Å, c = 8.666 Å, α = 91.15 °, β = 90.61 °, γ = 101.84 °
Mg ×1 at 0.5260 0.0258 0.3356; neighbours 3 O at 1.93–2.12 Å, 3 F at 1.95–2.15 Å
Co ×1 at 0.0046 0.9739 0.9876; neighbours 3 O at 1.84–1.95 Å, 3 F at 1.93–2.28 Å
Co ×1 at 0.0104 0.9671 0.3277; neighbours 3 O at 1.93–1.99 Å, 3 F at 2.02–2.13 Å
Co ×1 at 0.0569 0.9983 0.6630; neighbours 3 O at 1.81–2.00 Å, 3 F at 1.99–2.14 Å
Co ×1 at 0.4981 0.4902 0.1574; neighbours 4 O at 1.81–1.91 Å, 2 F at 2.32–2.35 Å
Co ×1 at 0.4188 0.5668 0.8400; neighbours 4 O at 1.79–1.98 Å, 1 F at 2.14 Å
Co ×1 at 0.4169 0.5502 0.4957; neighbours 4 O at 1.81–2.01 Å, 1 F at 2.02 Å
O ×1 at 0.2015 0.8120 0.8284; neighbours 3 Co at 1.79–1.95 Å
O ×1 at 0.2271 0.8241 0.4894; neighbours 3 Co at 1.81–2.00 Å, 1 Mg at 2.12 Å
O ×1 at 0.3026 0.2983 0.3236; neighbours 3 Co at 1.91–1.96 Å, 1 Mg at 1.93 Å
O ×1 at 0.2835 0.3084 0.0031; neighbours 3 Co at 1.81–1.96 Å
O ×1 at 0.2997 0.3229 0.6639; neighbours 3 Co at 1.81–1.94 Å
O ×1 at 0.7037 0.6904 0.0018; neighbours 3 Co at 1.84–1.98 Å
O ×1 at 0.6768 0.6880 0.3252; neighbours 3 Co at 1.85–2.01 Å, 1 Mg at 1.98 Å
F ×1 at 0.2357 0.8258 0.1636; neighbours 3 Co at 2.02–2.32 Å, 1 Mg at 2.15 Å
F ×1 at 0.7051 0.6985 0.6598; neighbours 3 Co at 2.02–2.14 Å
F ×1 at 0.7841 0.1701 0.1751; neighbours 1 Mg at 1.95 Å, 3 Co at 2.13–2.35 Å
F ×1 at 0.8376 0.1426 0.8236; neighbours 2 Co at 1.93–1.99 Å
F ×1 at 0.8109 0.1468 0.4927; neighbours 1 Mg at 1.95 Å, 2 Co at 2.04–2.14 Å
Volume 210.2 Å³ per formula unit, formation energy -1.616 eV/atom

### RuIn3
Space group P4_2/mnm (No. 136), 16 atoms in the conventional cell
Cell: a = 6.963 Å, c = 7.198 Å
In ×8 at 0.6554 0.6554 0.2621; neighbours 3 Ru at 2.66–2.76 Å, 6 In at 3.06–3.42 Å
In ×4 at 0.0000 0.5000 0.0000; neighbours 2 Ru at 2.63 Å, 8 In at 3.14–3.24 Å
Ru ×4 at 0.1547 0.1547 0.0000; neighbours 8 In at 2.63–2.76 Å, 1 Ru at 3.05 Å
Volume 87.2 Å³ per formula unit, formation energy -0.240 eV/atom

### LiHo2Ru
Space group Fm-3m (No. 225), 16 atoms in the conventional cell
Cell: a = 6.857 Å
Li ×4 at 0.5000 0.5000 0.5000; neighbours 8 Ho at 2.97 Å
Ho ×8 at 0.2500 0.7500 0.7500; neighbours 4 Ru at 2.97 Å, 4 Li at 2.97 Å, 6 Ho at 3.43 Å
Ru ×4 at 0.0000 0.0000 0.0000; neighbours 8 Ho at 2.97 Å
Volume 80.6 Å³ per formula unit, formation energy -0.251 eV/atom

### AgFeO2
Space group R3m (No. 160), 12 atoms in the conventional cell
Cell: a = 2.993 Å, c = 18.120 Å
Fe ×3 at 0.3333 0.6667 0.6685; neighbours 6 O at 1.99–2.05 Å
Ag ×3 at 0.0000 0.0000 0.8414; neighbours 4 O at 2.14–2.50 Å
O ×3 at 0.0000 0.0000 0.7235; neighbours 3 Fe at 1.99 Å, 1 Ag at 2.14 Å
O ×3 at 0.3333 0.6667 0.9408; neighbours 3 Fe at 2.05 Å, 3 Ag at 2.50 Å
Volume 46.9 Å³ per formula unit, formation energy -1.092 eV/atom
Same arrangement of atoms: AgNiSe2

---

### Co7H6B24O46
Space group Pbam (No. 55), 166 atoms in the conventional cell
Cell: a = 8.153 Å, b = 20.083 Å, c = 7.659 Å
Co ×4 at 0.3077 0.0672 0.0000; neighbours 6 O at 2.10–2.21 Å
Co ×4 at 0.4011 0.3269 0.0000; neighbours 6 O at 2.06–2.10 Å
Co ×4 at 0.0956 0.1181 0.5000; neighbours 4 O at 1.96–1.99 Å
Co ×2 at 0.0000 0.5000 0.5000; neighbours 6 O at 2.07–2.35 Å
B ×8 at 0.1489 0.4299 0.8314; neighbours 4 O at 1.46–1.50 Å
B ×8 at 0.2130 0.3232 0.6772; neighbours 4 O at 1.40–1.53 Å
B ×8 at 0.2335 0.2071 0.8338; neighbours 4 O at 1.44–1.58 Å
B ×8 at 0.3709 0.4924 0.6683; neighbours 4 O at 1.44–1.53 Å
B ×8 at 0.4221 0.1303 0.6683; neighbours 4 O at 1.43–1.53 Å
B ×8 at 0.4826 0.2598 0.6667; neighbours 4 O at 1.42–1.50 Å
H ×8 at 0.0172 0.0670 0.8905; neighbours 1 O at 0.99 Å
H ×4 at 0.2507 0.4020 0.5000; neighbours 1 O at 1.00 Å
O ×8 at 0.0228 0.4279 0.6917; neighbours 2 B at 1.44–1.48 Å, 1 Co at 2.07 Å
O ×8 at 0.0218 0.0529 0.6798; neighbours 2 B at 1.50–1.53 Å, 1 Co at 1.99 Å
O ×8 at 0.0377 0.3098 0.6707; neighbours 3 B at 1.46–1.53 Å
O ×8 at 0.0580 0.2040 0.8045; neighbours 2 B at 1.42–1.45 Å, 1 Co at 2.06 Å
O ×8 at 0.2520 0.3685 0.8105; neighbours 2 B at 1.40–1.50 Å, 1 Co at 2.07 Å
O ×8 at 0.2569 0.4880 0.8113; neighbours 2 B at 1.44–1.47 Å, 1 Co at 2.21 Å
O ×8 at 0.3006 0.2583 0.6949; neighbours 3 B at 1.49–1.58 Å
O ×8 at 0.3064 0.1421 0.8055; neighbours 2 B at 1.43–1.45 Å, 1 Co at 2.12 Å
O ×4 at 0.0522 0.0887 0.0000; neighbours 2 H at 0.99 Å, 2 Co at 2.10–2.13 Å
O ×4 at 0.0658 0.4319 0.0000; neighbours 2 B at 1.46 Å, 1 Co at 2.10 Å
O ×4 at 0.2761 0.2360 0.0000; neighbours 2 B at 1.44 Å, 1 Co at 2.09 Å
O ×4 at 0.0231 0.2112 0.5000; neighbours 2 B at 1.44 Å, 1 Co at 1.96 Å
O ×4 at 0.2600 0.3526 0.5000; neighbours 1 H at 1.00 Å, 2 B at 1.53 Å
O ×4 at 0.2858 0.4851 0.5000; neighbours 2 B at 1.47 Å, 1 Co at 2.35 Å
O ×4 at 0.3381 0.1280 0.5000; neighbours 2 B at 1.46 Å, 1 Co at 1.99 Å
Volume 627.0 Å³ per formula unit, formation energy -2.333 eV/atom

---

### MnSnF6
Space group R-3 (No. 148), 24 atoms in the conventional cell
Cell: a = 5.260 Å, c = 14.247 Å
Mn ×3 at 0.3333 0.6667 0.1667; neighbours 6 F at 2.10 Å
Sn ×3 at 0.6667 0.3333 0.3333; neighbours 6 F at 1.96 Å
F ×18 at 0.9871 0.6138 0.2535; neighbours 1 Sn at 1.96 Å, 1 Mn at 2.10 Å
Volume 113.8 Å³ per formula unit, formation energy -2.835 eV/atom
Same arrangement of atoms: MgRhF6, CaNiF6, LiBiF6, LiIrF6

---

### Cs3SbS3
Space group P2_13 (No. 198), 28 atoms in the conventional cell
Cell: a = 10.156 Å
Cs ×4 at 0.4406 0.9406 0.5594; neighbours 6 S at 3.40–3.54 Å
Cs ×4 at 0.9361 0.4361 0.0639; neighbours 6 S at 3.39–3.58 Å
Cs ×4 at 0.6794 0.1794 0.3206; neighbours 6 S at 3.69–3.86 Å
Sb ×4 at 0.2219 0.7219 0.7781; neighbours 3 S at 2.42 Å
S ×12 at 0.1542 0.9496 0.7573; neighbours 1 Sb at 2.42 Å, 6 Cs at 3.39–3.86 Å
Volume 261.8 Å³ per formula unit, formation energy -1.181 eV/atom
Same arrangement of atoms: Rb3SbS3, Rb3SbSe3, Cs3SbSe3, K3SbS3

---

### Mg14FeCd
Space group Amm2 (No. 38), 32 atoms in the conventional cell
Cell: a = 10.064 Å, b = 6.294 Å, c = 10.812 Å
Mg ×2 at 0.5000 0.5000 0.8343; neighbours 12 Mg at 3.11–3.19 Å
Mg ×2 at 0.5000 0.0000 0.8348; neighbours 12 Mg at 3.10–3.22 Å
Mg ×4 at 0.0000 0.2507 0.5889; neighbours 8 Mg at 3.04–3.16 Å, 2 Fe at 3.06–3.20 Å, 2 Cd at 3.07–3.18 Å
Mg ×4 at 0.5000 0.2514 0.5822; neighbours 12 Mg at 3.10–3.23 Å
Mg ×8 at 0.2354 0.2444 0.4132; neighbours 1 Fe at 2.96 Å, 1 Cd at 2.99 Å, 10 Mg at 3.04–3.23 Å
Mg ×4 at 0.2436 0.5000 0.6694; neighbours 1 Fe at 3.02 Å, 11 Mg at 3.04–3.20 Å
Mg ×4 at 0.2503 0.0000 0.6662; neighbours 11 Mg at 3.09–3.15 Å, 1 Cd at 3.10 Å
Cd ×2 at 0.0000 0.0000 0.8330; neighbours 10 Mg at 2.99–3.18 Å, 2 Fe at 3.15 Å
Fe ×2 at 0.0000 0.5000 0.8319; neighbours 10 Mg at 2.96–3.20 Å, 2 Cd at 3.15 Å
Volume 342.4 Å³ per formula unit, formation energy 0.060 eV/atom

---

### HfPd
Space group Cmcm (No. 63), 8 atoms in the conventional cell
Cell: a = 3.285 Å, b = 10.220 Å, c = 4.330 Å
Hf ×4 at 0.5000 0.6425 0.7500; neighbours 7 Pd at 2.75–2.88 Å, 10 Hf at 3.28–4.33 Å
Pd ×4 at 0.5000 0.9116 0.7500; neighbours 7 Hf at 2.75–2.88 Å, 4 Pd at 2.82–3.28 Å
Volume 36.3 Å³ per formula unit, formation energy -0.716 eV/atom

## Relaxed crystal structure (±0.03 eV per atom)

### AgFe2S3
Space group Cmce (No. 64), 48 atoms in the conventional cell
Cell: a = 11.612 Å, b = 6.590 Å, c = 12.733 Å
Fe ×16 at 0.3359 0.1722 0.4374; neighbours 4 S at 2.26–2.29 Å
Ag ×8 at 0.0000 0.1611 0.2971; neighbours 4 S at 2.49–2.62 Å
S ×8 at 0.5000 0.8196 0.1192; neighbours 2 Fe at 2.26 Å, 2 Ag at 2.49 Å
S ×16 at 0.1766 0.3429 0.3836; neighbours 3 Fe at 2.27–2.29 Å, 1 Ag at 2.62 Å
Volume 121.8 Å³ per formula unit, formation energy -2.23 eV per formula unit

## Crystal structures of Ag2Mn2FeP3O12 (±13 kJ/mol)

1) P1, 289.1 Å³ per formula unit, relative energy 1258.8 kJ/mol
   Mn: 4 to 6 O at 1.87–2.69 Å
   Fe: 5 O at 1.84–2.18 Å
   Ag: 2 to 4 O at 2.11–2.72 Å, 0 to 1 P at 2.29–2.33 Å
   P: 2 to 4 O at 1.50–1.74 Å, 0 to 1 Ag at 2.29–2.33 Å
   O: 0 to 2 P at 1.50–1.74 Å, 0 to 2 Mn at 1.87–2.69 Å, 0 to 1 Fe at 1.84–2.18 Å, 0 to 2 Ag at 2.11–2.72 Å, 0 to 1 O at 1.32 Å

2) C2, 225.4 Å³ per formula unit, relative energy 0.0 kJ/mol
   Mn: 6 O at 2.03–2.28 Å
   Fe: 6 O at 1.94–2.13 Å
   Ag: 4 to 6 O at 2.35–2.68 Å
   P: 4 O at 1.52–1.56 Å
   O: 1 P at 1.52–1.56 Å, 0 to 1 Fe at 1.94–2.13 Å, 0 to 2 Mn at 2.03–2.28 Å, 0 to 2 Ag at 2.35–2.68 Å

## Crystal structures of FeAg3 (±0.6 kcal/mol)

A) Fm-3m, 64.0 Å³ per formula unit, relative energy 1.2 kcal/mol; a = 6.351 Å
   Fe (0.000, 0.500, 0.000): 14 Ag at 2.75–3.18 Å
   Ag (0.750, 0.250, 0.250): 10 Ag at 2.75–3.18 Å, 4 Fe at 2.75 Å
   Ag (0.000, 0.000, 0.000): 8 Ag at 2.75 Å, 6 Fe at 3.18 Å

B) P6_3/mmc, 64.0 Å³ per formula unit, relative energy 0.0 kcal/mol; a = 5.657 Å, c = 4.622 Å
   Fe (0.667, 0.333, 0.250): 12 Ag at 2.82 Å
   Ag (0.337, 0.168, 0.750): 8 Ag at 2.80–2.86 Å, 4 Fe at 2.82 Å

## Isostructural RAgGa, R = Eu, Tb, Dy, Ho, Er, Tm and Lu, C2/m (No. 12) (±5 kJ/mol per atom)

| compound | a (Å) | b (Å) | c (Å) | β (°) | volume per formula unit (Å³) | formation energy (kJ/mol) |
| --- | --- | --- | --- | --- | --- | --- |
| EuAgGa | 10.633 | 4.740 | 7.644 | 133.6 | 69.7 | -118 |
| TbAgGa | 10.379 | 4.518 | 7.140 | 132.0 | 62.2 | -151 |
| DyAgGa | 10.377 | 4.502 | 7.086 | 131.8 | 61.7 | -153 |
| HoAgGa | 10.357 | 4.489 | 7.042 | 131.8 | 61.0 | -154 |
| ErAgGa | 10.345 | 4.474 | 7.004 | 131.7 | 60.5 | -152 |
| TmAgGa | 10.347 | 4.464 | 6.978 | 131.7 | 60.1 | -149 |
| LuAgGa | 10.338 | 4.429 | 6.903 | 131.7 | 59.0 | -140 |